# Crystal structures of LiV2O4 (calculated, from a machine-learned potential, ±7 meV/atom)

a) Fd-3m, 69.1 Å³ per formula unit, energy above the lowest 0 meV/atom; a = 8.209 Å; origin choice 2
   Li (0.875, 0.875, 0.875): 4 O at 1.93 Å
   V (0.750, 0.250, 0.000): 6 O at 1.97 Å
   O (0.761, 0.761, 0.261): 1 Li at 1.93 Å, 3 V at 1.97 Å
b) P-1, 70.7 Å³ per formula unit, energy above the lowest 71 meV/atom; a = 2.877 Å, b = 5.093 Å, c = 5.156 Å, α = 110.6 °, β = 90.3 °, γ = 91.3 °
   Li (0.500, 0.000, 0.500): 6 O at 2.08–2.18 Å
   V (0.500, 0.500, 0.000): 6 O at 1.98–2.05 Å
   V (0.000, 0.000, 0.000): 6 O at 1.87–1.97 Å
   O (0.514, 0.774, 0.790): 3 V at 1.87–2.05 Å, 1 Li at 2.18 Å
   O (0.992, 0.248, 0.782): 3 V at 1.96–2.00 Å, 2 Li at 2.08–2.16 Å
c) P-1, 76.2 Å³ per formula unit, energy above the lowest 79 meV/atom; a = 5.041 Å, b = 5.193 Å, c = 5.823 Å, α = 89.5 °, β = 89.4 °, γ = 89.9 °
   Li (0.812, 0.061, 0.756): 4 O at 1.86–2.11 Å
   V (0.000, 0.500, 0.000): 6 O at 1.88–1.98 Å, 2 V at 2.85 Å
   V (0.490, 0.519, 0.753): 6 O at 1.94–2.05 Å, 1 V at 2.85 Å
   V (0.000, 0.500, 0.500): 6 O at 1.90–1.97 Å
   O (0.331, 0.698, 0.011): 3 V at 1.94–1.99 Å, 1 Li at 1.98 Å
   O (0.839, 0.704, 0.749): 1 Li at 1.86 Å, 3 V at 1.97–2.00 Å
   O (0.148, 0.304, 0.760): 3 V at 1.88–2.05 Å, 1 Li at 2.11 Å
   O (0.319, 0.693, 0.488): 3 V at 1.90–2.03 Å, 1 Li at 2.02 Å
d) Imma, 69.9 Å³ per formula unit, energy above the lowest 0 meV/atom; a = 5.872 Å, b = 5.897 Å, c = 8.072 Å
   Li (0.500, 0.250, 0.624): 4 O at 1.95 Å
   V (0.000, 0.500, 0.500): 6 O at 1.97–2.00 Å
   V (0.250, 0.750, 0.750): 6 O at 1.90–1.97 Å
   O (0.230, 0.750, 0.516): 3 V at 1.90–2.00 Å, 1 Li at 1.95 Å
   O (0.000, 0.474, 0.256): 1 Li at 1.95 Å, 3 V at 1.97 Å

# Relaxed crystal structure (±0.03 eV/atom)

### Li3V5O14
Space group P1 (No. 1), 22 atoms in the conventional cell
Cell: a = 4.671 Å, b = 8.514 Å, c = 8.517 Å, α = 60.01 °, β = 89.69 °, γ = 89.39 °
Li ×1 at 0.1503 0.3859 0.6104; neighbours 3 O at 1.95–2.06 Å
Li ×1 at 0.1527 0.0092 0.3828; neighbours 3 O at 1.96–2.05 Å
Li ×1 at 0.1528 0.6117 0.0065; neighbours 3 O at 1.95–2.06 Å
V ×1 at 0.4394 0.7717 0.2401; neighbours 5 O at 1.59–1.99 Å
V ×1 at 0.4168 0.6670 0.6664; neighbours 4 O at 1.61–1.74 Å
V ×1 at 0.4399 0.2400 0.9877; neighbours 5 O at 1.59–1.99 Å
V ×1 at 0.4395 0.9879 0.7724; neighbours 5 O at 1.59–1.99 Å
V ×1 at 0.4917 0.3328 0.3336; neighbours 4 O at 1.62–1.76 Å
O ×1 at 0.3394 0.1596 0.8118; neighbours 2 V at 1.72–1.99 Å, 1 Li at 2.03 Å
O ×1 at 0.7795 0.7801 0.2407; neighbours 1 V at 1.59 Å
O ×1 at 0.2794 0.4496 0.7890; neighbours 2 V at 1.74–1.89 Å, 1 Li at 1.95 Å
O ×1 at 0.2783 0.7636 0.4484; neighbours 2 V at 1.74–1.89 Å, 1 Li at 1.96 Å
O ×1 at 0.7612 0.6651 0.6660; neighbours 1 V at 1.61 Å
O ×1 at 0.3420 0.0293 0.1590; neighbours 2 V at 1.72–1.99 Å, 1 Li at 2.03 Å
O ×1 at 0.2792 0.7896 0.7625; neighbours 2 V at 1.73–1.89 Å, 1 Li at 1.95 Å
O ×1 at 0.7798 0.2387 0.9754; neighbours 1 V at 1.59 Å
O ×1 at 0.7795 0.9750 0.7842; neighbours 1 V at 1.59 Å
O ×1 at 0.3708 0.3679 0.1225; neighbours 2 V at 1.76–1.96 Å, 1 Li at 2.06 Å
O ×1 at 0.3717 0.1222 0.5100; neighbours 2 V at 1.76–1.96 Å, 1 Li at 2.05 Å
O ×1 at 0.8385 0.3312 0.3335; neighbours 1 V at 1.62 Å
O ×1 at 0.3692 0.5098 0.3681; neighbours 2 V at 1.76–1.96 Å, 1 Li at 2.06 Å
O ×1 at 0.3412 0.8122 0.0291; neighbours 2 V at 1.72–1.99 Å, 1 Li at 2.02 Å
Volume 293.4 Å³ per formula unit, formation energy -2.309 eV/atom

# Crystal structures of LiV3O8 (±1.9 kcal/mol)

1) P1, 151.8 Å³ per formula unit, energy above the lowest 24.5 kcal/mol
   Li: 4 O at 1.96–2.10 Å
   V: 4 to 6 O at 1.62–2.07 Å
   O: 1 to 2 V at 1.62–2.07 Å, 0 to 1 Li at 1.96–2.10 Å
2) P1, 136.6 Å³ per formula unit, energy above the lowest 28.6 kcal/mol
   Li: 5 O at 1.92–2.46 Å
   V: 6 O at 1.58–2.59 Å
   O: 1 to 3 V at 1.58–2.59 Å, 0 to 2 Li at 1.92–2.46 Å
3) P1, 136.2 Å³ per formula unit, energy above the lowest 5.8 kcal/mol
   Li: 4 to 5 O at 1.94–2.42 Å
   V: 5 to 6 O at 1.57–2.36 Å
   O: 1 to 4 V at 1.57–2.36 Å, 0 to 2 Li at 1.94–2.42 Å
4) P-1, 133.2 Å³ per formula unit, energy above the lowest 0.0 kcal/mol
   Li: 4 O at 1.98–2.13 Å
   V: 5 to 6 O at 1.61–2.29 Å
   O: 1 to 4 V at 1.61–2.29 Å, 0 to 1 Li at 1.98–2.13 Å
5) Cm, 142.7 Å³ per formula unit, energy above the lowest 23.1 kcal/mol
   Li: 5 O at 1.91–2.04 Å
   V: 4 to 6 O at 1.59–2.22 Å
   O: 1 to 3 V at 1.59–2.22 Å, 0 to 2 Li at 1.91–2.04 Å
6) P1, 141.9 Å³ per formula unit, energy above the lowest 10.5 kcal/mol
   Li: 4 O at 1.88–2.21 Å
   V: 5 to 6 O at 1.57–2.35 Å
   O: 1 to 4 V at 1.57–2.35 Å, 0 to 2 Li at 1.88–2.21 Å

# Crystal structures of LiV3O4 (±1.2 kcal/mol)

a) Cmmm, 73.2 Å³ per formula unit, energy above the lowest 0.0 kcal/mol; a = 5.972 Å, b = 8.320 Å, c = 2.947 Å
   Li (0.000, 0.000, 0.500): 6 O at 2.08–2.13 Å
   V (0.500, 0.000, 0.500): 6 O at 2.07 Å
   V (0.750, 0.250, 0.000): 6 O at 2.08–2.10 Å
   O (0.757, 0.500, 0.000): 4 V at 2.07 Å, 2 Li at 2.13 Å
   O (0.000, 0.250, 0.500): 5 V at 2.08–2.10 Å, 1 Li at 2.08 Å

b) I4/mmm, 72.5 Å³ per formula unit, energy above the lowest 1.5 kcal/mol; a = 4.173 Å, c = 8.328 Å
   Li (0.500, 0.500, 0.500): 6 O at 2.09 Å
   V (0.500, 0.500, 0.000): 6 O at 2.08 Å
   V (0.000, 0.500, 0.250): 6 O at 2.08 Å
   O (0.000, 0.500, 0.500): 4 V at 2.08 Å, 2 Li at 2.09 Å
   O (0.500, 0.500, 0.249): 5 V at 2.08 Å, 1 Li at 2.09 Å

# Crystal structures of Li6V5O12 (±15 kJ/mol)

a) P1, 201.6 Å³ per formula unit, energy above the lowest 6.9 kJ/mol
   Li: 6 O at 1.91–2.43 Å
   V: 6 O at 1.77–2.09 Å, 1 to 2 V at 2.82–2.87 Å
   O: 2 to 4 Li at 1.91–2.43 Å, 2 to 3 V at 1.77–2.09 Å

b) P1, 202.0 Å³ per formula unit, energy above the lowest 0.0 kJ/mol
   Li: 6 O at 1.90–2.36 Å
   V: 6 O at 1.77–2.13 Å, 0 to 2 V at 2.83–2.87 Å
   O: 2 to 3 V at 1.77–2.13 Å, 2 to 4 Li at 1.90–2.36 Å

# Crystal structures of LiV6O13 (±3 kcal/mol)

1) C2/m, 223.3 Å³ per formula unit, relative energy 0.2 kcal/mol; a = 21.948 Å, b = 3.680 Å, c = 11.831 Å, β = 110.9 °
   Li: 5 O at 1.95–2.40 Å
   V: 6 O at 1.62–2.64 Å, 0 to 1 V at 2.75 Å
   O: 2 to 4 V at 1.62–2.64 Å, 0 to 2 Li at 1.95–2.40 Å

2) P-1, 223.6 Å³ per formula unit, relative energy 0.0 kcal/mol; a = 3.696 Å, b = 11.107 Å, c = 11.820 Å, α = 110.5 °, β = 90.3 °, γ = 99.5 °
   Li: 5 O at 1.95–2.36 Å
   V: 6 O at 1.62–2.63 Å, 0 to 1 V at 2.78 Å
   O: 2 to 4 V at 1.62–2.63 Å, 0 to 2 Li at 1.95–2.36 Å

# Crystal structures of Li2VO3 (±4 kJ/mol)

A) P-1, 50.4 Å³ per formula unit, energy above the lowest 7.9 kJ/mol; a = 4.880 Å, b = 4.982 Å, c = 5.074 Å, α = 99.1 °, β = 101.6 °, γ = 119.0 °
   Li (0.500, 0.000, 0.000): 6 O at 2.04–2.13 Å
   Li (0.000, 0.500, 0.500): 6 O at 2.00–2.11 Å
   Li (0.164, 0.348, 0.989): 6 O at 2.02–2.24 Å
   V (0.340, 0.185, 0.492): 6 O at 1.81–2.08 Å, 1 V at 2.72 Å
   O (0.714, 0.225, 0.729): 2 V at 1.87–2.03 Å, 4 Li at 2.04–2.11 Å
   O (0.429, 0.580, 0.734): 2 V at 1.91–1.94 Å, 4 Li at 2.00–2.13 Å
   O (0.937, 0.075, 0.275): 2 V at 1.81–2.08 Å, 4 Li at 2.08–2.24 Å
B) C2/m, 50.7 Å³ per formula unit, energy above the lowest 0.0 kJ/mol; a = 12.417 Å, b = 2.880 Å, c = 5.858 Å, β = 104.4 °
   Li (0.500, 0.000, 0.000): 6 O at 2.02–2.07 Å
   Li (0.500, 0.000, 0.500): 6 O at 2.04–2.09 Å
   Li (0.334, 0.500, 0.160): 6 O at 2.01–2.17 Å
   V (0.345, 0.500, 0.679): 6 O at 1.72–2.07 Å
   O (0.832, 0.500, 0.895): 2 V at 1.95 Å, 4 Li at 2.01–2.11 Å
   O (0.674, 0.000, 0.566): 3 V at 2.01–2.07 Å, 3 Li at 2.09–2.17 Å
   O (0.512, 0.500, 0.260): 1 V at 1.72 Å, 5 Li at 2.04–2.15 Å

# Crystal structures of Li5V5O12 (±14 kJ/mol)

1) P1, 201.7 Å³ per formula unit, relative energy 39.7 kJ/mol
   Li: 6 O at 1.95–2.31 Å
   V: 6 O at 1.71–2.23 Å, 1 to 2 V at 2.44–2.79 Å
   O: 2 to 3 V at 1.71–2.23 Å, 2 to 3 Li at 1.95–2.31 Å

2) P1, 203.9 Å³ per formula unit, relative energy 0.0 kJ/mol
   Li: 5 to 6 O at 1.91–2.38 Å
   V: 6 O at 1.72–2.32 Å, 0 to 2 V at 2.80–2.87 Å
   O: 2 to 3 V at 1.72–2.32 Å, 1 to 4 Li at 1.91–2.38 Å

# Relaxed crystal structure (±0.03 eV per atom)

LiVO3
Space group P-1 (No. 2), 10 atoms in the conventional cell
Cell: a = 4.827 Å, b = 4.934 Å, c = 4.965 Å, α = 80.48 °, β = 61.22 °, γ = 75.00 °
Li ×2 at 0.8267 0.0112 0.3005; neighbours 6 O at 1.99–2.30 Å
V ×2 at 0.6813 0.4333 0.6764; neighbours 6 O at 1.72–2.12 Å
O ×2 at 0.3031 0.7232 0.9941; neighbours 2 V at 1.72–2.12 Å, 2 Li at 2.02–2.30 Å
O ×2 at 0.5650 0.7297 0.3750; neighbours 2 V at 1.73–2.09 Å, 2 Li at 1.99–2.07 Å
O ×2 at 0.0487 0.2729 0.3953; neighbours 2 V at 1.72–2.07 Å, 2 Li at 2.08–2.11 Å
Volume 50.0 Å³ per formula unit, formation energy -11.89 eV per formula unit

# Crystal structures of Li3V5O10 (±12 kJ/mol)

A) C2/c, 174.7 Å³ per formula unit, energy above the lowest 24.1 kJ/mol; a = 5.027 Å, b = 14.363 Å, c = 9.820 Å, β = 99.7 °
   Li: 6 O at 2.09–2.17 Å
   V: 6 O at 1.90–2.03 Å, 0 to 2 V at 2.80–2.84 Å
   O: 3 V at 1.90–2.03 Å, 1 to 2 Li at 2.09–2.17 Å
B) P-1, 177.5 Å³ per formula unit, energy above the lowest 0.0 kJ/mol; a = 5.024 Å, b = 7.686 Å, c = 10.119 Å, α = 73.8 °, β = 77.3 °, γ = 73.1 °
   Li: 5 to 6 O at 1.94–2.42 Å
   V: 6 O at 1.74–2.11 Å, 1 to 2 V at 2.85–2.87 Å
   O: 2 to 4 V at 1.74–2.11 Å, 0 to 3 Li at 1.94–2.42 Å